Crystal structures (computed, machine-learned potential, ±5 kJ/mol per atom)

### Sr2CaN2
Space group P-3m1 (No. 164), 5 atoms in the conventional cell
Cell: a = 3.824 Å, c = 9.095 Å
Sr ×2 at 0.6667 0.3333 0.7126
Ca ×1 at 0.0000 0.0000 0.0000
N ×2 at 0.6667 0.3333 0.1677
Volume 115.2 Å³ per formula unit, formation energy -260 kJ/mol

---

### MgV6O5F19
Space group P1 (No. 1), 31 atoms in the conventional cell
Cell: a = 4.829 Å, b = 5.387 Å, c = 14.617 Å, α = 99.63 °, β = 90.58 °, γ = 90.46 °
Mg ×1 at 0.9957 0.6618 0.8354
V ×1 at 0.0082 0.0762 0.0168
V ×1 at 0.5139 0.7574 0.6605
V ×1 at 0.0036 0.6112 0.3384
V ×1 at 0.4889 0.5396 0.0111
V ×1 at 0.0740 0.2685 0.6682
V ×1 at 0.4885 0.1111 0.3378
O ×1 at 0.1793 0.3946 0.3735
O ×1 at 0.2089 0.3307 0.0445
O ×1 at 0.3029 0.0809 0.7010
O ×1 at 0.3125 0.8938 0.3735
O ×1 at 0.2209 0.5707 0.7059
F ×1 at 0.6955 0.4450 0.2950
F ×1 at 0.1314 0.9853 0.8925
F ×1 at 0.3705 0.7500 0.5533
F ×1 at 0.1426 0.6172 0.2299
F ×1 at 0.6770 0.8030 0.7770
F ×1 at 0.8656 0.7663 0.4411
F ×1 at 0.6575 0.5778 0.1145
F ×1 at 0.2722 0.8313 0.0487
F ×1 at 0.7021 0.2503 0.9663
F ×1 at 0.8069 0.9803 0.6338
F ×1 at 0.7913 0.9459 0.2959
F ×1 at 0.3175 0.5180 0.8967
F ×1 at 0.1433 0.2389 0.5517
F ×1 at 0.3379 0.1176 0.2305
F ×1 at 0.8688 0.3275 0.7784
F ×1 at 0.6302 0.2699 0.4407
F ×1 at 0.8041 0.0491 0.1125
F ×1 at 0.7813 0.7279 0.9580
F ×1 at 0.7194 0.4726 0.6280
Volume 374.9 Å³ per formula unit, formation energy -8350 kJ/mol

---

### Gd3Al
Space group Pm-3m (No. 221), 4 atoms in the conventional cell
Cell: a = 4.772 Å
Gd ×3 at 0.5000 0.0000 0.0000
Al ×1 at 0.5000 0.5000 0.5000
Volume 108.7 Å³ per formula unit, formation energy -85 kJ/mol
Same arrangement of atoms: Pa3Al, Hf3Co, La3Cd, Pu3Ga

---

### MgHgSb2O6
Space group P-31m (No. 162), 10 atoms in the conventional cell
Cell: a = 5.321 Å, c = 7.926 Å
Mg ×1 at 0.0000 0.0000 0.5000
Hg ×1 at 0.0000 0.0000 0.0000
Sb ×2 at 0.3333 0.6667 0.5000
O ×6 at 0.0000 0.6511 0.6249
Volume 194.3 Å³ per formula unit, formation energy -1548 kJ/mol